## Relaxed crystal structures (computed, ±0.07 eV per atom)

SrGa4O7
Space group C2/c (No. 15), 48 atoms in the conventional cell
Cell: a = 13.434 Å, b = 9.184 Å, c = 5.693 Å, β = 105.80 °
Sr ×4; neighbours 7 O at 2.47–2.92 Å
Ga ×8; neighbours 4 O at 1.81–1.87 Å
Ga ×8; neighbours 4 O at 1.79–1.88 Å
O ×4; neighbours 2 Ga at 1.82 Å, 1 Sr at 2.55 Å
O ×8; neighbours 2 Ga at 1.79–1.81 Å, 1 Sr at 2.47 Å
O ×8; neighbours 2 Ga at 1.82–1.84 Å, 2 Sr at 2.51–2.92 Å
O ×8; neighbours 3 Ga at 1.87 Å
Volume 169.0 Å³ per formula unit, formation energy -29.68 eV per formula unit

MgFeSiO4
Space group Pnma (No. 62), 28 atoms in the conventional cell
Cell: a = 10.302 Å, b = 6.036 Å, c = 4.737 Å
Mg ×4; neighbours 6 O at 2.06–2.14 Å
Fe ×4; neighbours 6 O at 2.06–2.26 Å
Si ×4; neighbours 4 O at 1.61–1.65 Å
O ×4; neighbours 1 Si at 1.61 Å, 2 Mg at 2.08 Å, 1 Fe at 2.22 Å
O ×4; neighbours 1 Si at 1.65 Å, 2 Mg at 2.06 Å, 1 Fe at 2.11 Å
O ×8; neighbours 1 Si at 1.64 Å, 2 Fe at 2.06–2.26 Å, 1 Mg at 2.14 Å
Volume 73.6 Å³ per formula unit, formation energy -19.05 eV per formula unit

Ni9GaB8
Space group Cmcm (No. 63), 72 atoms in the conventional cell
Cell: a = 7.119 Å, b = 8.117 Å, c = 10.711 Å
Ga ×4; neighbours 12 Ni at 2.45–2.79 Å
Ni ×4; neighbours 6 B at 2.12–2.20 Å, 6 Ni at 2.52–2.58 Å, 2 Ga at 2.77 Å
Ni ×8; neighbours 6 B at 2.11–2.28 Å, 1 Ga at 2.45 Å, 9 Ni at 2.52–2.88 Å
Ni ×8; neighbours 6 B at 2.13–2.17 Å, 6 Ni at 2.51–2.69 Å, 2 Ga at 2.62–2.79 Å
Ni ×16; neighbours 6 B at 2.08–2.26 Å, 9 Ni at 2.51–2.92 Å, 1 Ga at 2.65 Å
B ×4; neighbours 1 B at 1.73 Å, 8 Ni at 2.15–2.26 Å
B ×4; neighbours 3 B at 1.73–1.75 Å, 6 Ni at 2.10–2.14 Å
B ×8; neighbours 3 B at 1.71–1.75 Å, 6 Ni at 2.15–2.23 Å
B ×16; neighbours 2 B at 1.71–1.76 Å, 7 Ni at 2.08–2.28 Å
Volume 154.7 Å³ per formula unit, formation energy -4.39 eV per formula unit

BaMn2N2
Space group P-3m1 (No. 164), 5 atoms in the conventional cell
Cell: a = 3.647 Å, c = 6.587 Å
Ba ×1; neighbours 6 N at 2.89 Å
Mn ×2; neighbours 4 N at 2.10–2.17 Å, 3 Mn at 2.62 Å
N ×2; neighbours 4 Mn at 2.10–2.17 Å, 3 Ba at 2.89 Å
Volume 75.9 Å³ per formula unit, formation energy -2.13 eV per formula unit

Ba2Mn3O8
Space group P1 (No. 1), 13 atoms in the conventional cell
Cell: a = 3.884 Å, b = 3.998 Å, c = 9.943 Å, α = 89.26 °, β = 78.75 °, γ = 89.82 °
Ba ×1; neighbours 12 O at 2.66–2.95 Å
Ba ×1; neighbours 12 O at 2.66–2.95 Å
Mn ×1; neighbours 6 O at 1.72–2.28 Å
Mn ×1; neighbours 6 O at 1.80–2.20 Å
Mn ×1; neighbours 6 O at 1.72–2.28 Å
O ×1; neighbours 2 Mn at 1.72–2.28 Å, 2 Ba at 2.66 Å
O ×1; neighbours 3 Mn at 1.89–1.97 Å, 2 Ba at 2.82–2.95 Å
O ×1; neighbours 2 Mn at 1.86–2.03 Å, 4 Ba at 2.75–2.84 Å
O ×1; neighbours 2 Mn at 1.91–1.94 Å, 4 Ba at 2.75–2.81 Å
O ×1; neighbours 2 Mn at 1.72–2.28 Å, 2 Ba at 2.66 Å
O ×1; neighbours 3 Mn at 1.90–1.97 Å, 2 Ba at 2.81–2.95 Å
O ×1; neighbours 2 Mn at 1.92–1.93 Å, 4 Ba at 2.73–2.85 Å
O ×1; neighbours 2 Mn at 1.80–2.20 Å, 4 Ba at 2.74–2.77 Å
Volume 151.4 Å³ per formula unit, formation energy -28.96 eV per formula unit

Ac3Tm
Space group P6_3/mmc (No. 194), 8 atoms in the conventional cell
Cell: a = 7.773 Å, c = 6.179 Å
Ac ×6; neighbours 4 Tm at 3.79–3.89 Å, 8 Ac at 3.81–3.97 Å
Tm ×2; neighbours 12 Ac at 3.79–3.89 Å
Volume 161.7 Å³ per formula unit, formation energy 0.19 eV per formula unit


## Relaxed crystal structures (±5 kJ/mol per atom)

H18N4Se3O12
Space group P-1 (No. 2), 74 atoms in the conventional cell
Cell: a = 7.528 Å, b = 10.277 Å, c = 10.502 Å, α = 114.49 °, β = 92.89 °, γ = 107.70 °
H ×2 at 0.0155 0.9344 0.3255; neighbours 1 O at 1.01 Å
H ×2 at 0.7322 0.4138 0.4660; neighbours 1 O at 1.01 Å
H ×2 at 0.7106 0.5579 0.0401; neighbours 1 N at 1.03 Å
H ×2 at 0.7798 0.4244 0.0527; neighbours 1 N at 1.02 Å
H ×2 at 0.5877 0.3732 0.9309; neighbours 1 N at 1.03 Å
H ×2 at 0.8050 0.4572 0.9083; neighbours 1 N at 1.03 Å
H ×2 at 0.6262 0.0984 0.7889; neighbours 1 N at 1.03 Å
H ×2 at 0.5010 0.0577 0.9051; neighbours 1 N at 1.02 Å
H ×2 at 0.6170 0.9441 0.8124; neighbours 1 N at 1.03 Å
H ×2 at 0.7409 0.1176 0.9400; neighbours 1 N at 1.02 Å
H ×2 at 0.0707 0.8064 0.8136; neighbours 1 N at 1.02 Å
H ×2 at 0.9773 0.6162 0.7383; neighbours 1 N at 1.03 Å
H ×2 at 0.0470 0.7088 0.6383; neighbours 1 N at 1.03 Å
H ×2 at 0.8539 0.7180 0.7120; neighbours 1 N at 1.03 Å
H ×2 at 0.5946 0.8522 0.4365; neighbours 1 N at 1.02 Å
H ×2 at 0.6422 0.7780 0.5443; neighbours 1 N at 1.03 Å
H ×2 at 0.5931 0.6763 0.3664; neighbours 1 N at 1.03 Å
H ×2 at 0.8021 0.8180 0.4463; neighbours 1 N at 1.03 Å
Se ×2 at 0.8381 0.2646 0.6298; neighbours 4 O at 1.63 Å
Se ×2 at 0.5471 0.3665 0.2666; neighbours 4 O at 1.61–1.72 Å
Se ×2 at 0.8447 0.8615 0.1109; neighbours 4 O at 1.62–1.72 Å
N ×2 at 0.7216 0.4526 0.9824; neighbours 4 H at 1.02 Å
N ×2 at 0.6198 0.0548 0.8621; neighbours 4 H at 1.02 Å
N ×2 at 0.9862 0.7109 0.7242; neighbours 4 H at 1.02 Å
N ×2 at 0.6598 0.7838 0.4504; neighbours 4 H at 1.02 Å
O ×2 at 0.6446 0.1741 0.6667; neighbours 1 Se at 1.63 Å
O ×2 at 0.9505 0.4322 0.7658; neighbours 1 Se at 1.64 Å
O ×2 at 0.9689 0.1569 0.5901; neighbours 1 Se at 1.64 Å
O ×2 at 0.7845 0.2863 0.4879; neighbours 1 Se at 1.64 Å
O ×2 at 0.4786 0.4832 0.2295; neighbours 1 Se at 1.61 Å
O ×2 at 0.6620 0.2808 0.1555; neighbours 1 Se at 1.61 Å
O ×2 at 0.6986 0.4827 0.4309; neighbours 1 H at 1.01 Å, 1 Se at 1.72 Å
O ×2 at 0.3733 0.2442 0.2913; neighbours 1 Se at 1.63 Å
O ×2 at 0.6777 0.7423 0.1433; neighbours 1 Se at 1.63 Å
O ×2 at 0.7656 0.9672 0.0621; neighbours 1 Se at 1.62 Å
O ×2 at 0.9694 0.7759 0.0096; neighbours 1 Se at 1.62 Å
O ×2 at 0.9967 0.9926 0.2715; neighbours 1 H at 1.01 Å, 1 Se at 1.72 Å
Volume 344.8 Å³ per formula unit, formation energy -2631 kJ/mol

BaSrEuSbO6
Space group P-1 (No. 2), 20 atoms in the conventional cell
Cell: a = 5.924 Å, b = 5.933 Å, c = 8.364 Å, α = 89.71 °, β = 89.70 °, γ = 89.75 °
Ba ×2 at 0.5124 0.5043 0.7506; neighbours 12 O at 2.72–3.46 Å
Sr ×2 at 0.0205 0.9972 0.7486; neighbours 12 O at 2.58–3.36 Å
Eu ×1 at 0.5000 0.0000 0.0000; neighbours 6 O at 2.25–2.27 Å
Eu ×1 at 0.0000 0.5000 0.5000; neighbours 6 O at 2.25–2.28 Å
Sb ×1 at 0.0000 0.5000 0.0000; neighbours 6 O at 1.98 Å
Sb ×1 at 0.5000 0.0000 0.5000; neighbours 6 O at 1.98 Å
O ×2 at 0.2096 0.2445 0.0431; neighbours 1 Sb at 1.99 Å, 1 Eu at 2.27 Å, 2 Sr at 2.63–3.09 Å, 2 Ba at 2.83–3.39 Å
O ×2 at 0.7097 0.2577 0.4820; neighbours 1 Sb at 1.98 Å, 1 Eu at 2.25 Å, 2 Ba at 2.74–2.92 Å, 2 Sr at 2.92–3.28 Å
O ×2 at 0.7465 0.2862 0.0229; neighbours 1 Sb at 1.98 Å, 1 Eu at 2.25 Å, 2 Ba at 2.73–2.96 Å, 2 Sr at 2.89–3.29 Å
O ×2 at 0.2360 0.2010 0.4594; neighbours 1 Sb at 1.99 Å, 1 Eu at 2.28 Å, 2 Sr at 2.60–2.98 Å, 2 Ba at 2.89–3.46 Å
O ×2 at 0.0146 0.4318 0.7676; neighbours 1 Sb at 1.99 Å, 1 Eu at 2.27 Å, 2 Sr at 2.58–3.36 Å, 2 Ba at 2.98–3.01 Å
O ×2 at 0.4634 0.0496 0.7328; neighbours 1 Sb at 1.98 Å, 1 Eu at 2.26 Å, 2 Sr at 2.65–3.32 Å, 2 Ba at 2.72–3.25 Å
Volume 147.0 Å³ per formula unit, formation energy -2788 kJ/mol

Gd3ScS6
Space group Pnnm (No. 58), 40 atoms in the conventional cell
Cell: a = 13.483 Å, b = 16.267 Å, c = 3.817 Å
Gd ×4 at 0.8173 0.6501 0.0000; neighbours 7 S at 2.70–2.87 Å
Gd ×4 at 0.2516 0.6012 0.0000; neighbours 8 S at 2.76–3.10 Å
Gd ×4 at 0.0474 0.7806 0.0000; neighbours 8 S at 2.79–2.96 Å
Sc ×2 at 0.5000 0.0000 0.0000; neighbours 6 S at 2.55–2.57 Å
Sc ×2 at 0.5000 0.5000 0.0000; neighbours 6 S at 2.45–2.60 Å
S ×4 at 0.6862 0.7892 0.0000; neighbours 5 Gd at 2.76–2.90 Å
S ×4 at 0.6057 0.2533 0.0000; neighbours 5 Gd at 2.75–3.05 Å
S ×4 at 0.9086 0.9217 0.0000; neighbours 2 Sc at 2.60 Å, 3 Gd at 2.87–2.96 Å
S ×4 at 0.6870 0.0224 0.0000; neighbours 1 Sc at 2.55 Å, 4 Gd at 2.82–2.91 Å
S ×4 at 0.6224 0.6110 0.0000; neighbours 1 Sc at 2.45 Å, 3 Gd at 2.70–2.79 Å
S ×4 at 0.0221 0.6044 0.0000; neighbours 2 Sc at 2.57 Å, 3 Gd at 2.86–3.10 Å
Volume 209.3 Å³ per formula unit, formation energy -2279 kJ/mol